Polymorphs of Mg14CrSiO16 (computed, ±7 meV/atom)

a) P1, 303.7 Å³ per formula unit, relative energy 0 meV/atom; a = 4.269 Å, b = 8.371 Å, c = 8.499 Å, α = 89.8 °, β = 90.0 °, γ = 89.9 °
   Mg: 6 O at 1.97–2.26 Å
   Cr: 6 O at 1.97–2.25 Å
   Si: 3 O at 1.64–1.91 Å
   O: 0 to 1 Si at 1.64–1.91 Å, 4 to 6 Mg at 1.97–2.26 Å, 0 to 2 Cr at 1.97–2.25 Å
b) P1, 303.3 Å³ per formula unit, relative energy 3 meV/atom; a = 4.280 Å, b = 8.354 Å, c = 8.484 Å, α = 90.2 °, β = 90.0 °, γ = 90.0 °
   Mg: 6 O at 1.96–2.22 Å
   Cr: 6 O at 2.06–2.22 Å
   Si: 3 O at 1.64–1.94 Å
   O: 4 to 6 Mg at 1.96–2.22 Å, 0 to 2 Cr at 2.06–2.22 Å, 0 to 1 Si at 1.64–1.94 Å

* * *

Polymorphs of Mg14CrTiO16 (±5 kcal/mol)

a) Pmmm, 300.6 Å³ per formula unit, energy above the lowest 0.5 kcal/mol; a = 4.199 Å, b = 8.389 Å, c = 8.532 Å
   Mg: 6 O at 2.02–2.16 Å
   Ti: 6 O at 2.10–2.21 Å
   Cr: 6 O at 2.09–2.25 Å
   O: 4 to 6 Mg at 2.02–2.16 Å, 0 to 2 Ti at 2.10–2.21 Å, 0 to 2 Cr at 2.09–2.25 Å
b) Pmmm, 300.6 Å³ per formula unit, energy above the lowest 0.0 kcal/mol; a = 4.199 Å, b = 8.389 Å, c = 8.534 Å
   Mg: 6 O at 2.01–2.17 Å
   Ti: 6 O at 2.10–2.19 Å
   Cr: 6 O at 2.04–2.26 Å
   O: 4 to 6 Mg at 2.01–2.17 Å, 0 to 2 Ti at 2.10–2.19 Å, 0 to 2 Cr at 2.04–2.26 Å

* * *

Polymorphs of Mg14CrVO16 (±7 meV/atom)

a) Pmmm, 298.5 Å³ per formula unit, energy above the lowest 1 meV/atom; a = 4.200 Å, b = 8.363 Å, c = 8.499 Å
   Mg: 6 O at 2.04–2.14 Å
   V: 6 O at 2.07–2.14 Å
   Cr: 6 O at 2.09–2.18 Å
   O: 4 to 6 Mg at 2.04–2.14 Å, 0 to 2 V at 2.07–2.14 Å, 0 to 2 Cr at 2.09–2.18 Å

b) Pmmm, 298.4 Å³ per formula unit, energy above the lowest 0 meV/atom; a = 4.199 Å, b = 8.372 Å, c = 8.488 Å
   Mg: 6 O at 2.02–2.15 Å
   V: 6 O at 2.10–2.16 Å
   Cr: 6 O at 2.09–2.23 Å
   O: 4 to 6 Mg at 2.02–2.15 Å, 0 to 2 V at 2.10–2.16 Å, 0 to 2 Cr at 2.09–2.23 Å

* * *

Polymorphs of Mg14CuB

a) Amm2, 334.9 Å³ per formula unit, energy above the lowest 0 meV/atom; a = 9.526 Å, b = 6.535 Å, c = 10.758 Å
   Mg: 10 to 12 Mg at 2.87–3.52 Å, 0 to 1 B at 2.42–2.59 Å, 0 to 1 Cu at 2.61–2.92 Å
   Cu: 8 Mg at 2.61–2.92 Å
   B: 6 Mg at 2.42–2.59 Å
b) P-6m2, 323.9 Å³ per formula unit, energy above the lowest 46 meV/atom; a = 6.188 Å, c = 9.767 Å
   Mg: 10 to 12 Mg at 2.96–3.22 Å, 0 to 2 Cu at 3.02–3.09 Å
   Cu: 12 Mg at 3.02–3.09 Å

* * *

Polymorphs of Mg14CuC

1) P1, 328.2 Å³ per formula unit, energy above the lowest 0 meV/atom
   Mg: 10 to 12 Mg at 2.92–3.47 Å, 0 to 2 Cu at 2.71–3.29 Å, 0 to 1 C at 2.19–2.22 Å
   Cu: 10 Mg at 2.71–3.29 Å
   C: 6 Mg at 2.19–2.22 Å
2) Cm, 341.5 Å³ per formula unit, energy above the lowest 26 meV/atom
   Mg: 0 to 2 Cu at 2.89–3.24 Å, 10 to 12 Mg at 3.03–3.30 Å, 0 to 1 C at 2.17–2.20 Å
   Cu: 12 Mg at 2.89–3.24 Å
   C: 6 Mg at 2.17–2.20 Å

* * *

Polymorphs of Mg14CuCO16 (±5 kcal/mol)

A) Pmm2, 299.7 Å³ per formula unit, energy above the lowest 8.0 kcal/mol
   Mg: 6 O at 1.99–2.36 Å
   Cu: 6 O at 2.04–2.23 Å
   C: 1 O at 1.21 Å
   O: 4 to 6 Mg at 1.99–2.36 Å, 0 to 2 Cu at 2.04–2.23 Å, 0 to 1 C at 1.21 Å
B) Pmm2, 300.1 Å³ per formula unit, energy above the lowest 0.0 kcal/mol
   Mg: 6 O at 1.98–2.37 Å
   Cu: 6 O at 1.95–2.27 Å
   C: 1 O at 1.20 Å
   O: 4 to 6 Mg at 1.98–2.37 Å, 0 to 2 Cu at 1.95–2.27 Å, 0 to 1 C at 1.20 Å